## Polymorphs of Zr2TcIr (calculated, from a machine-learned potential, ±7 meV/atom)

1) P4/mmm, 69.6 Å³ per formula unit, energy above the lowest 17 meV/atom
   Zr: 4 Ir at 2.83 Å, 4 Tc at 2.83 Å, 6 Zr at 3.24–3.31 Å
   Tc: 8 Zr at 2.83 Å, 4 Ir at 3.24 Å, 2 Tc at 3.31 Å
   Ir: 8 Zr at 2.83 Å, 4 Tc at 3.24 Å, 2 Ir at 3.31 Å
2) Fm-3m, 69.4 Å³ per formula unit, energy above the lowest 0 meV/atom
   Zr: 4 Ir at 2.83 Å, 4 Tc at 2.83 Å, 6 Zr at 3.26 Å
   Tc: 8 Zr at 2.83 Å, 6 Ir at 3.26 Å
   Ir: 8 Zr at 2.83 Å, 6 Tc at 3.26 Å